Mixtures of solids and their lowest-energy products at 0 K (computed, from a machine-learned potential)

EuBr3 + CeBr3: no products of lower energy found
CaS + Ac: no products of lower energy found
Pm2S3 + H2S ⟶ H2 + 2 PmS2   -16 ± 40 kJ/mol
Pm2Se3 + 2 Rb ⟶ 2 PmSe + Rb2Se   -126 ± 30 kJ/mol
Sb2Te3 + PuTe2: no products of lower energy found
TcO2 + Rh: no products of lower energy found
In2Se3 + 7 Pd ⟶ 2 Pd2In + 3 PdSe   -284 ± 40 kJ/mol
NdF3 + 3 Li ⟶ Nd + 3 LiF   -160 ± 13 kJ/mol
3 NiS + 2 Pr ⟶ 3 Ni + Pr2S3   -895 ± 30 kJ/mol
MnSe + Bi: no products of lower energy found